Relaxed crystal structures (computed, ±5 kJ/mol per atom)

CaFe3P4O14
Space group P2_1/c (No. 14), 44 atoms in the conventional cell
Cell: a = 7.410 Å, b = 7.632 Å, c = 9.456 Å, β = 111.75 °
Ca ×2 at 0.0000 0.0000 0.5000
Fe ×4 at 0.6896 0.1248 0.0275
Fe ×2 at 0.5000 0.0000 0.5000
P ×4 at 0.0963 0.9365 0.2050
P ×4 at 0.3781 0.2052 0.1913
O ×4 at 0.3273 0.3771 0.1059
O ×4 at 0.7806 0.3852 0.1300
O ×4 at 0.1162 0.8074 0.0912
O ×4 at 0.1746 0.1230 0.1767
O ×4 at 0.8931 0.5203 0.6960
O ×4 at 0.5091 0.7824 0.6386
O ×4 at 0.4691 0.4210 0.6135
Volume 248.4 Å³ per formula unit, formation energy -5245 kJ/mol

Na3NiCPO7
Space group P2_1/m (No. 11), 26 atoms in the conventional cell
Cell: a = 5.084 Å, b = 6.551 Å, c = 8.778 Å, β = 90.87 °
Na ×2 at 0.2686 0.7500 0.4184
Na ×4 at 0.7507 0.9942 0.2311
Ni ×2 at 0.2799 0.2500 0.1513
P ×2 at 0.2096 0.7500 0.0846
C ×2 at 0.2238 0.2500 0.4362
O ×2 at 0.4505 0.2500 0.3727
O ×2 at 0.7951 0.7500 0.4189
O ×2 at 0.0180 0.2500 0.3489
O ×2 at 0.6473 0.2500 0.0669
O ×2 at 0.9100 0.7500 0.0522
O ×4 at 0.2815 0.9372 0.1831
Volume 146.2 Å³ per formula unit, formation energy -2686 kJ/mol

SmPdTl
Space group P-62m (No. 189), 9 atoms in the conventional cell
Cell: a = 7.742 Å, c = 3.855 Å
Sm ×3 at 0.0000 0.5966 0.0000
Tl ×3 at 0.0000 0.2640 0.5000
Pd ×1 at 0.0000 0.0000 0.0000
Pd ×2 at 0.6667 0.3333 0.5000
Volume 66.7 Å³ per formula unit, formation energy -235 kJ/mol

SiC2N4
Space group P1 (No. 1), 14 atoms in the conventional cell
Cell: a = 5.815 Å, b = 6.126 Å, c = 6.238 Å, α = 90.03 °, β = 90.69 °, γ = 90.46 °
Si ×1 at 0.5219 0.4877 0.4877
Si ×1 at 0.9780 0.0122 0.0126
C ×1 at 0.8605 0.3378 0.7474
C ×1 at 0.2484 0.1510 0.3493
C ×1 at 0.2515 0.7607 0.7405
C ×1 at 0.6396 0.7515 0.1622
N ×1 at 0.7140 0.9156 0.0787
N ×1 at 0.4109 0.6783 0.6500
N ×1 at 0.0920 0.8448 0.8290
N ×1 at 0.5520 0.5884 0.2362
N ×1 at 0.3480 0.2652 0.4793
N ×1 at 0.7855 0.4175 0.5835
N ×1 at 0.1488 0.0223 0.2335
N ×1 at 0.9487 0.2672 0.9100
Volume 111.1 Å³ per formula unit, formation energy -59 kJ/mol

Cu2PO4F
Space group C2/c (No. 15), 64 atoms in the conventional cell
Cell: a = 12.677 Å, b = 6.174 Å, c = 9.939 Å, β = 119.04 °
Cu ×8 at 0.5615 0.2393 0.5031
Cu ×8 at 0.8468 0.1161 0.1489
P ×8 at 0.1721 0.6068 0.3023
O ×8 at 0.8161 0.4148 0.0949
O ×8 at 0.7047 0.3474 0.6894
O ×8 at 0.9230 0.4306 0.8643
O ×8 at 0.8637 0.1968 0.6323
F ×8 at 0.0240 0.8805 0.9023
Volume 85.0 Å³ per formula unit, formation energy -1416 kJ/mol

Cs2RbSbBr6
Space group Fm-3m (No. 225), 40 atoms in the conventional cell
Cell: a = 11.820 Å
Cs ×8 at 0.7500 0.2500 0.7500
Rb ×4 at 0.5000 0.0000 0.5000
Sb ×4 at 0.5000 0.0000 0.0000
Br ×24 at 0.7335 0.0000 0.0000
Volume 412.9 Å³ per formula unit, formation energy -1417 kJ/mol

* * *

Relaxed crystal structure

YbRh2Ge2
Space group I4/mmm (No. 139), 10 atoms in the conventional cell
Cell: a = 4.109 Å, c = 10.248 Å
Yb ×2 at 0.0000 0.0000 0.0000; neighbours 8 Ge at 3.17 Å, 8 Rh at 3.28 Å, 4 Yb at 4.11 Å
Ge ×4 at 0.5000 0.5000 0.8759; neighbours 4 Rh at 2.43 Å, 1 Ge at 2.54 Å, 4 Yb at 3.17 Å
Rh ×4 at 0.5000 0.0000 0.7500; neighbours 4 Ge at 2.43 Å, 4 Rh at 2.91 Å, 4 Yb at 3.28 Å
Volume 86.5 Å³ per formula unit, formation energy -412 kJ/mol
Same arrangement of atoms: NpRh2Si2, NdAg2Si2, CaPd2Ge2, CaCo2Ge2